## Relaxed crystal structures (computed, machine-learned potential, ±1.2 kcal/mol per atom)

### ZrH8N2F6
Space group Pca2_1 (No. 29), 136 atoms in the conventional cell
Cell: a = 13.519 Å, b = 7.704 Å, c = 12.367 Å
Zr ×4 at 0.3293 0.8551 0.2901; neighbours 7 F at 1.95–2.36 Å, 1 N at 2.50 Å
Zr ×4 at 0.4071 0.3504 0.2404; neighbours 7 F at 1.96–2.17 Å
H ×4 at 0.1707 0.6796 0.1094; neighbours 1 N at 1.02 Å
H ×4 at 0.0922 0.7196 0.0123; neighbours 1 N at 1.01 Å
H ×4 at 0.9333 0.7108 0.9792
H ×4 at 0.0063 0.9818 0.2164; neighbours 1 F at 1.02 Å
H ×4 at 0.5564 0.7602 0.1220; neighbours 1 N at 1.02 Å
H ×4 at 0.6760 0.7235 0.0961; neighbours 1 N at 1.03 Å
H ×4 at 0.5901 0.6323 0.0209; neighbours 1 N at 1.02 Å
H ×4 at 0.6068 0.8462 0.0101; neighbours 1 N at 1.03 Å
H ×4 at 0.6358 0.5726 0.2600; neighbours 1 H at 0.74 Å
H ×4 at 0.5978 0.6248 0.2886; neighbours 1 H at 0.74 Å
H ×4 at 0.5702 0.7977 0.4533
H ×4 at 0.2457 0.1672 0.3683; neighbours 1 F at 0.99 Å
H ×4 at 0.2245 0.4937 0.4180; neighbours 1 N at 1.03 Å
H ×4 at 0.1352 0.6463 0.4084; neighbours 1 N at 1.03 Å
H ×4 at 0.2346 0.8263 0.5072; neighbours 1 N at 1.02 Å
H ×4 at 0.1679 0.5655 0.5306; neighbours 1 N at 1.03 Å
N ×4 at 0.1553 0.6546 0.0302; neighbours 2 H at 1.01 Å, 1 N at 1.43 Å
N ×4 at 0.6076 0.7428 0.0623; neighbours 4 H at 1.02 Å
N ×4 at 0.1927 0.6000 0.4549; neighbours 3 H at 1.03 Å, 1 N at 1.45 Å
N ×4 at 0.2691 0.7303 0.4645; neighbours 1 H at 1.02 Å, 2 N at 1.43–1.45 Å, 1 Zr at 2.50 Å
F ×4 at 0.3880 0.6108 0.3045; neighbours 2 Zr at 2.05–2.17 Å
F ×4 at 0.2883 0.4017 0.1470; neighbours 1 Zr at 2.02 Å
F ×4 at 0.2957 0.3247 0.3646; neighbours 1 Zr at 2.16 Å
F ×4 at 0.4733 0.4908 0.1301; neighbours 1 Zr at 1.96 Å
F ×4 at 0.4957 0.3443 0.3688; neighbours 1 Zr at 1.99 Å
F ×4 at 0.3378 0.1031 0.2228; neighbours 2 Zr at 2.09–2.13 Å
F ×4 at 0.5099 0.1756 0.1815; neighbours 1 Zr at 2.07 Å
F ×4 at 0.2163 0.0497 0.3706; neighbours 1 H at 0.99 Å, 1 Zr at 2.36 Å
F ×4 at 0.1970 0.7619 0.2654; neighbours 1 Zr at 1.95 Å
F ×4 at 0.3986 0.9684 0.4151; neighbours 1 Zr at 2.01 Å
F ×4 at 0.3428 0.8058 0.1326; neighbours 1 Zr at 1.99 Å
F ×4 at 0.4965 0.8932 0.2423; neighbours 1 H at 1.02 Å, 1 Zr at 2.36 Å
Volume 161.0 Å³ per formula unit, formation energy -642 kcal/mol

### Na3NbHO2F7
Space group Pbcn (No. 60), 112 atoms in the conventional cell
Cell: a = 6.628 Å, b = 14.778 Å, c = 13.924 Å
Na ×8 at 0.6947 0.2330 0.8428; neighbours 6 F at 2.24–2.52 Å, 1 O at 2.37 Å
Na ×8 at 0.7614 0.1284 0.5670; neighbours 6 F at 2.30–2.63 Å, 1 O at 2.53 Å
Na ×8 at 0.7798 0.9984 0.8634; neighbours 5 F at 2.24–2.32 Å, 1 O at 2.39 Å
Nb ×8 at 0.7523 0.3681 0.6050; neighbours 5 F at 1.91–2.01 Å, 2 O at 1.92 Å
H ×4 at 0.0000 0.1230 0.7500
H ×4 at 0.5000 0.0951 0.7500
O ×8 at 0.0282 0.3993 0.5736; neighbours 1 O at 1.47 Å, 1 Nb at 1.94 Å, 2 Na at 2.39–2.53 Å
O ×8 at 0.0140 0.3253 0.6435; neighbours 1 O at 1.47 Å, 1 Nb at 1.92 Å, 1 Na at 2.37 Å
F ×8 at 0.6745 0.2623 0.6849; neighbours 1 Nb at 1.99 Å, 3 Na at 2.24–2.63 Å
F ×8 at 0.7108 0.4750 0.5224; neighbours 1 Nb at 1.97 Å, 2 Na at 2.25–2.36 Å
F ×8 at 0.7120 0.4459 0.7126; neighbours 1 Nb at 1.91 Å, 1 Na at 2.24 Å
F ×8 at 0.7382 0.2823 0.4999; neighbours 1 Nb at 1.94 Å, 2 Na at 2.24–2.46 Å
F ×8 at 0.4499 0.3679 0.5904; neighbours 1 Nb at 2.01 Å, 3 Na at 2.32–2.52 Å
F ×8 at 0.9672 0.1228 0.8298; neighbours 3 Na at 2.27–2.44 Å
F ×8 at 0.5217 0.0967 0.8309; neighbours 3 Na at 2.29–2.40 Å
Volume 170.5 Å³ per formula unit, formation energy -863 kcal/mol

* * *

## Relaxed crystal structures (±5 kJ/mol per atom)

NaNiH4SO6F
Space group P2_1/m (No. 11), 28 atoms in the conventional cell
Cell: a = 5.633 Å, b = 7.209 Å, c = 7.055 Å, β = 113.10 °
Na ×2 at 0.9300 0.7500 0.3097; neighbours 1 F at 2.21 Å, 7 O at 2.35–2.94 Å
Ni ×2 at 0.5000 0.5000 0.5000; neighbours 2 F at 1.97 Å, 4 O at 2.04–2.07 Å
H ×4 at 0.5820 0.0917 0.8743; neighbours 1 O at 0.97 Å
H ×4 at 0.3845 0.5720 0.8050; neighbours 1 O at 0.98 Å
S ×2 at 0.9493 0.7500 0.8045; neighbours 4 O at 1.45–1.49 Å
O ×4 at 0.8762 0.5829 0.6710; neighbours 1 S at 1.48 Å, 1 Ni at 2.07 Å, 2 Na at 2.62–2.94 Å
O ×2 at 0.2370 0.7500 0.9098; neighbours 1 S at 1.49 Å
O ×2 at 0.8324 0.7500 0.9544; neighbours 1 S at 1.45 Å, 1 Na at 2.35 Å
O ×4 at 0.4313 0.0453 0.7598; neighbours 2 H at 0.97 Å, 1 Ni at 2.04 Å, 1 Na at 2.40 Å
F ×2 at 0.3527 0.7500 0.4855; neighbours 2 Ni at 1.97 Å, 1 Na at 2.21 Å
Volume 131.8 Å³ per formula unit, formation energy −2170 kJ/mol

---

Na2H12P2O11F2
Space group C2/c (No. 15), 116 atoms in the conventional cell
Cell: a = 19.181 Å, b = 5.239 Å, c = 12.538 Å, β = 110.32 °
Na ×8 at 0.5208 0.5883 0.8795; neighbours 6 O at 2.37–2.46 Å
P ×8 at 0.6634 0.3434 0.7827; neighbours 3 O at 1.48–1.57 Å, 1 F at 1.56 Å
H ×8 at 0.5406 0.0509 0.7590; neighbours 1 O at 0.97 Å
H ×8 at 0.6533 0.9002 0.9401; neighbours 1 O at 0.97 Å
H ×8 at 0.5830 0.8632 0.5160; neighbours 1 O at 0.98 Å
H ×8 at 0.6126 0.6219 0.5870; neighbours 1 O at 0.97 Å
H ×8 at 0.6558 0.2266 0.5534; neighbours 1 O at 0.97 Å
H ×8 at 0.7324 0.0011 0.8142; neighbours 1 O at 1.00 Å
O ×8 at 0.6229 0.8520 0.9842; neighbours 2 H at 0.97 Å, 1 Na at 2.38 Å
O ×8 at 0.5845 0.3867 0.7691; neighbours 1 P at 1.48 Å, 2 Na at 2.39–2.46 Å
O ×8 at 0.5674 0.6972 0.5348; neighbours 2 H at 0.97 Å, 2 Na at 2.37 Å
O ×8 at 0.6841 0.0596 0.8198; neighbours 1 H at 1.00 Å, 1 P at 1.57 Å
O ×8 at 0.6885 0.4183 0.6864; neighbours 1 P at 1.50 Å
O ×4 at 0.0000 0.4328 0.7500; neighbours 2 H at 0.97 Å, 2 Na at 2.37 Å
F ×8 at 0.7133 0.4963 0.8886; neighbours 1 P at 1.56 Å
Volume 295.4 Å³ per formula unit, formation energy −4787 kJ/mol

---

NaH2POF6
Space group Pnna (No. 52), 44 atoms in the conventional cell
Cell: a = 10.590 Å, b = 7.898 Å, c = 6.011 Å
Na ×4 at 0.2563 0.2500 0.7500; neighbours 4 F at 2.26 Å, 2 O at 2.39 Å
P ×4 at 0.5000 0.0000 0.0000; neighbours 6 F at 1.60 Å
H ×8 at 0.3227 0.5046 0.0701; neighbours 1 O at 0.97 Å
O ×4 at 0.2500 0.0000 0.5265; neighbours 2 H at 0.97 Å, 2 Na at 2.39 Å
F ×8 at 0.4917 0.5215 0.2358; neighbours 1 P at 1.60 Å
F ×8 at 0.4016 0.6526 0.5300; neighbours 1 P at 1.60 Å, 1 Na at 2.27 Å
F ×8 at 0.3847 0.1323 0.0082; neighbours 1 P at 1.61 Å, 1 Na at 2.26 Å
Volume 125.7 Å³ per formula unit, formation energy −2622 kJ/mol